Relaxed crystal structures (calculated, machine-learned potential, ±1.2 kcal/mol per atom)

Ce4Re6O19
Space group I23 (No. 197), 58 atoms in the conventional cell
Cell: a = 8.950 Å
Ce ×8 at 0.3417 0.3417 0.6583; neighbours 10 O at 2.45–2.90 Å
Re ×12 at 0.3667 0.0000 0.5000; neighbours 6 O at 1.97–2.00 Å, 1 Re at 2.39 Å
O ×12 at 0.6794 0.0000 0.0000; neighbours 2 Re at 2.00 Å, 2 Ce at 2.47 Å
O ×2 at 0.5000 0.5000 0.5000; neighbours 4 Ce at 2.45 Å
O ×24 at 0.8388 0.5234 0.2173; neighbours 2 Re at 1.97 Å, 2 Ce at 2.55–2.90 Å
Volume 358.4 Å³ per formula unit, formation energy -1608 kcal/mol
Same arrangement of atoms: La4Ru6O19, La4Os6O19, Nd4Os6O19, Pr4Re6O19

FeHO2
Space group P2_1 (No. 4), 8 atoms in the conventional cell
Cell: a = 3.048 Å, b = 3.864 Å, c = 6.399 Å, β = 103.55 °
Fe ×2 at 0.8217 0.7957 0.6453; neighbours 6 O at 1.97–2.07 Å
H ×2 at 0.4781 0.6097 0.9603; neighbours 1 O at 0.99 Å
O ×2 at 0.2106 0.7949 0.4199; neighbours 4 Fe at 1.97–2.07 Å
O ×2 at 0.4242 0.7996 0.8535; neighbours 1 H at 0.99 Å, 2 Fe at 2.00 Å
Volume 36.6 Å³ per formula unit, formation energy -136 kcal/mol